## Crystal structures (calculated, machine-learned potential, ±0.05 eV/atom)

NaLi5Mn2C2P2O14
Space group P1 (No. 1), 52 atoms in the conventional cell
Cell: a = 6.470 Å, b = 8.486 Å, c = 10.173 Å, α = 95.60 °, β = 93.85 °, γ = 93.19 °
Na ×1 at 0.1896 0.0840 0.1017; neighbours 6 O at 2.13–2.62 Å
Na ×1 at 0.5173 0.7465 0.6418; neighbours 7 O at 2.19–2.94 Å
Li ×1 at 0.2566 0.0982 0.5969; neighbours 4 O at 1.92–2.19 Å
Li ×1 at 0.0492 0.2654 0.3643; neighbours 4 O at 1.95–2.06 Å
Li ×1 at 0.5091 0.2589 0.3155; neighbours 4 O at 1.95–2.10 Å
Li ×1 at 0.0558 0.2613 0.8552; neighbours 4 O at 1.95–2.09 Å
Li ×1 at 0.5085 0.2578 0.8129; neighbours 4 O at 1.95–2.10 Å
Li ×1 at 0.4815 0.7524 0.1873; neighbours 4 O at 1.91–2.12 Å
Li ×1 at 0.9398 0.7376 0.1406; neighbours 4 O at 1.95–2.12 Å
Li ×1 at 0.9675 0.7352 0.6428; neighbours 4 O at 1.92–2.04 Å
Li ×1 at 0.7448 0.8981 0.4065; neighbours 4 O at 1.89–2.16 Å
Li ×1 at 0.7524 0.8929 0.9051; neighbours 4 O at 1.90–2.25 Å
Mn ×1 at 0.7630 0.3489 0.0966; neighbours 6 O at 2.10–2.49 Å
Mn ×1 at 0.7576 0.3415 0.5979; neighbours 6 O at 2.11–2.41 Å
Mn ×1 at 0.2179 0.6543 0.3953; neighbours 6 O at 2.08–2.36 Å
Mn ×1 at 0.2451 0.6550 0.8989; neighbours 6 O at 2.12–2.36 Å
P ×1 at 0.2590 0.4181 0.1355; neighbours 4 O at 1.53–1.55 Å
P ×1 at 0.2486 0.4033 0.6337; neighbours 4 O at 1.51–1.55 Å
P ×1 at 0.7304 0.5910 0.3631; neighbours 4 O at 1.52–1.55 Å
P ×1 at 0.7425 0.5879 0.8623; neighbours 4 O at 1.53–1.55 Å
C ×1 at 0.7676 0.0426 0.1695; neighbours 3 O at 1.28–1.30 Å
C ×1 at 0.7761 0.0457 0.6727; neighbours 3 O at 1.28–1.30 Å
C ×1 at 0.2420 0.9626 0.3477; neighbours 3 O at 1.27–1.30 Å
C ×1 at 0.2508 0.9496 0.8254; neighbours 3 O at 1.27–1.29 Å
O ×1 at 0.2620 0.1087 0.3262; neighbours 1 C at 1.28 Å, 2 Li at 2.00 Å, 1 Na at 2.29 Å
O ×1 at 0.2642 0.0936 0.7939; neighbours 1 C at 1.29 Å, 3 Li at 2.01–2.09 Å
O ×1 at 0.7864 0.0577 0.0472; neighbours 1 C at 1.28 Å, 1 Li at 1.90 Å, 1 Mn at 2.49 Å, 1 Na at 2.62 Å
O ×1 at 0.7403 0.0575 0.5490; neighbours 1 C at 1.28 Å, 1 Li at 1.89 Å, 1 Mn at 2.41 Å
O ×1 at 0.7866 0.1693 0.2525; neighbours 1 C at 1.30 Å, 2 Li at 2.06–2.10 Å, 1 Mn at 2.31 Å
O ×1 at 0.7907 0.1744 0.7536; neighbours 1 C at 1.30 Å, 2 Li at 2.01–2.10 Å, 1 Mn at 2.23 Å
O ×1 at 0.0779 0.3303 0.0463; neighbours 1 P at 1.54 Å, 1 Li at 1.97 Å, 1 Mn at 2.14 Å, 1 Na at 2.36 Å
O ×1 at 0.4432 0.3105 0.1322; neighbours 1 P at 1.54 Å, 1 Li at 1.98 Å, 1 Mn at 2.14 Å, 1 Na at 2.44 Å
O ×1 at 0.0692 0.2972 0.5574; neighbours 1 P at 1.55 Å, 2 Li at 1.95–2.19 Å, 1 Mn at 2.13 Å
O ×1 at 0.4393 0.3022 0.6263; neighbours 1 P at 1.54 Å, 2 Li at 2.00–2.03 Å, 1 Mn at 2.11 Å
O ×1 at 0.1936 0.4354 0.2793; neighbours 1 P at 1.55 Å, 1 Li at 1.98 Å, 1 Mn at 2.09 Å
O ×1 at 0.6870 0.4303 0.4137; neighbours 1 P at 1.52 Å, 1 Li at 1.95 Å, 1 Mn at 2.12 Å
O ×1 at 0.2057 0.4327 0.7808; neighbours 1 P at 1.54 Å, 1 Li at 1.95 Å, 1 Mn at 2.13 Å
O ×1 at 0.6854 0.4282 0.9119; neighbours 1 P at 1.53 Å, 1 Li at 1.95 Å, 1 Mn at 2.10 Å
O ×1 at 0.3129 0.5811 0.0911; neighbours 1 P at 1.53 Å, 1 Li at 1.91 Å, 1 Mn at 2.14 Å
O ×1 at 0.7858 0.5700 0.2181; neighbours 1 P at 1.54 Å, 1 Li at 1.95 Å, 1 Mn at 2.14 Å
O ×1 at 0.2777 0.5585 0.5736; neighbours 1 P at 1.51 Å, 1 Mn at 2.08 Å, 1 Na at 2.19 Å
O ×1 at 0.7957 0.5643 0.7160; neighbours 1 P at 1.55 Å, 1 Li at 2.01 Å, 1 Mn at 2.13 Å, 1 Na at 2.56 Å
O ×1 at 0.5437 0.6966 0.3733; neighbours 1 P at 1.55 Å, 2 Li at 2.02–2.08 Å, 1 Mn at 2.15 Å, 1 Na at 2.74 Å
O ×1 at 0.9079 0.6913 0.4469; neighbours 1 P at 1.55 Å, 2 Li at 2.00–2.16 Å, 1 Mn at 2.14 Å
O ×1 at 0.5637 0.6991 0.8712; neighbours 1 P at 1.53 Å, 1 Li at 1.98 Å, 1 Mn at 2.12 Å, 1 Na at 2.41 Å
O ×1 at 0.9267 0.6793 0.9471; neighbours 1 P at 1.55 Å, 2 Li at 1.98–2.25 Å, 1 Mn at 2.17 Å
O ×1 at 0.2062 0.8529 0.2486; neighbours 1 C at 1.30 Å, 2 Li at 2.12 Å, 1 Mn at 2.36 Å, 1 Na at 2.58 Å
O ×1 at 0.2189 0.8325 0.7349; neighbours 1 C at 1.28 Å, 1 Li at 1.92 Å, 1 Na at 2.33 Å, 1 Mn at 2.36 Å
O ×1 at 0.2567 0.9207 0.4647; neighbours 1 C at 1.27 Å, 1 Li at 1.92 Å, 1 Mn at 2.30 Å, 1 Na at 2.94 Å
O ×1 at 0.2724 0.9187 0.9454; neighbours 1 C at 1.27 Å, 1 Na at 2.13 Å, 1 Mn at 2.24 Å
O ×1 at 0.7347 0.9059 0.2113; neighbours 1 C at 1.29 Å, 3 Li at 1.99–2.11 Å
O ×1 at 0.7929 0.9115 0.7180; neighbours 1 C at 1.28 Å, 2 Li at 1.96–2.04 Å, 1 Na at 2.25 Å
Volume 276.8 Å³ per formula unit, formation energy -2.325 eV/atom

---

B4PF9
Space group Pnma (No. 62), 56 atoms in the conventional cell
Cell: a = 13.450 Å, b = 10.257 Å, c = 5.891 Å
B ×8 at 0.2637 0.6165 0.7655; neighbours 2 F at 1.32–1.34 Å, 1 B at 1.68 Å
B ×4 at 0.2748 0.2500 0.4068; neighbours 3 B at 1.68 Å, 1 P at 1.83 Å
B ×4 at 0.7224 0.2500 0.8337; neighbours 2 F at 1.32–1.34 Å, 1 B at 1.68 Å
P ×4 at 0.9110 0.2500 0.0779; neighbours 3 F at 1.52 Å, 1 B at 1.83 Å
F ×4 at 0.9635 0.2500 0.3061; neighbours 1 P at 1.52 Å
F ×8 at 0.4589 0.1349 0.5416; neighbours 1 P at 1.52 Å
F ×4 at 0.2751 0.2500 0.8592; neighbours 1 B at 1.34 Å
F ×4 at 0.1254 0.2500 0.6948; neighbours 1 B at 1.32 Å
F ×8 at 0.2974 0.0222 0.1937; neighbours 1 B at 1.34 Å
F ×8 at 0.1419 0.0963 0.2168; neighbours 1 B at 1.32 Å
Volume 203.2 Å³ per formula unit, formation energy -2.386 eV/atom

---

Dy4Pd9Al24
Space group P-1 (No. 2), 37 atoms in the conventional cell
Cell: a = 7.474 Å, b = 7.474 Å, c = 13.072 Å, α = 79.04 °, β = 84.53 °, γ = 60.15 °
Dy ×2 at 0.8322 0.5626 0.8082; neighbours 11 Al at 3.05–3.20 Å, 6 Pd at 3.28–3.51 Å, 3 Dy at 4.28–4.34 Å
Dy ×2 at 0.5009 0.2319 0.8082; neighbours 11 Al at 3.05–3.20 Å, 6 Pd at 3.28–3.51 Å, 3 Dy at 4.28–4.34 Å
Al ×2 at 0.1664 0.5177 0.9450; neighbours 3 Pd at 2.53–2.60 Å, 5 Al at 2.74–2.87 Å, 3 Dy at 3.05–3.17 Å
Al ×2 at 0.1667 0.9795 0.5611; neighbours 4 Pd at 2.55–2.74 Å, 6 Al at 2.81–2.94 Å
Al ×2 at 0.8334 0.6467 0.5592; neighbours 4 Pd at 2.53–2.67 Å, 6 Al at 2.88–2.93 Å, 1 Dy at 3.20 Å
Al ×2 at 0.8344 0.3825 0.3311; neighbours 3 Pd at 2.51–2.53 Å, 5 Al at 2.81–2.89 Å, 2 Dy at 3.09 Å
Al ×2 at 0.4938 0.9441 0.6691; neighbours 3 Pd at 2.51–2.53 Å, 5 Al at 2.81–2.89 Å, 2 Dy at 3.09 Å
Al ×2 at 0.8399 0.2701 0.6683; neighbours 3 Pd at 2.52 Å, 5 Al at 2.81–2.88 Å, 2 Dy at 3.08 Å
Al ×2 at 0.5008 0.8519 0.9449; neighbours 3 Pd at 2.53–2.60 Å, 5 Al at 2.74–2.87 Å, 3 Dy at 3.05–3.17 Å
Al ×2 at 0.8321 0.1832 0.9537; neighbours 3 Pd at 2.56–2.62 Å, 5 Al at 2.78–2.81 Å, 2 Dy at 3.10 Å
Al ×2 at 0.5000 0.6865 0.4409; neighbours 4 Pd at 2.53–2.67 Å, 6 Al at 2.88–2.93 Å, 1 Dy at 3.20 Å
Al ×2 at 0.8358 0.8971 0.1836; neighbours 2 Pd at 2.50–2.56 Å, 6 Al at 2.67–2.87 Å, 2 Dy at 3.07–3.10 Å
Al ×2 at 0.3704 0.6911 0.8151; neighbours 2 Pd at 2.49–2.56 Å, 6 Al at 2.67–2.85 Å, 2 Dy at 3.08 Å
Al ×2 at 0.9576 0.8968 0.8163; neighbours 2 Pd at 2.50–2.56 Å, 6 Al at 2.67–2.87 Å, 2 Dy at 3.06–3.10 Å
Pd ×2 at 0.5075 0.6130 0.6381; neighbours 8 Al at 2.49–2.74 Å, 2 Dy at 3.28 Å
Pd ×2 at 0.8286 0.8286 0.0001; neighbours 8 Al at 2.53–2.62 Å, 4 Dy at 3.47–3.51 Å
Pd ×2 at 0.8330 0.7052 0.3620; neighbours 8 Al at 2.50–2.73 Å, 2 Dy at 3.30 Å
Pd ×2 at 0.8258 0.9536 0.6377; neighbours 8 Al at 2.50–2.73 Å, 2 Dy at 3.30 Å
Pd ×1 at 0.5000 0.5000 0.0000; neighbours 8 Al at 2.56–2.59 Å, 4 Dy at 3.49 Å
Volume 621.7 Å³ per formula unit, formation energy -0.756 eV/atom

---

NbNS2O9
Space group Pnma (No. 62), 52 atoms in the conventional cell
Cell: a = 17.112 Å, b = 5.239 Å, c = 8.739 Å
Nb ×4 at 0.7978 0.7500 0.0921; neighbours 6 O at 1.68–2.27 Å
S ×4 at 0.8113 0.7500 0.4919; neighbours 4 O at 1.41–1.52 Å
S ×4 at 0.9259 0.2500 0.1305; neighbours 4 O at 1.46–1.47 Å
N ×4 at 0.5555 0.7500 0.1252
O ×8 at 0.7190 0.4748 0.0837; neighbours 1 S at 1.52 Å, 1 Nb at 1.98 Å
O ×8 at 0.8786 0.4755 0.1681; neighbours 1 S at 1.47 Å, 1 Nb at 2.10 Å
O ×4 at 0.7700 0.7500 0.3458; neighbours 1 S at 1.46 Å, 1 Nb at 2.27 Å
O ×4 at 0.5438 0.7500 0.4748; neighbours 1 S at 1.46 Å
O ×4 at 0.0001 0.2500 0.2161; neighbours 1 S at 1.47 Å
O ×4 at 0.8934 0.7500 0.4855; neighbours 1 S at 1.41 Å
O ×4 at 0.6719 0.2500 0.4088; neighbours 1 Nb at 1.68 Å
Volume 195.9 Å³ per formula unit, formation energy -1.118 eV/atom


Ca3Mn2N4
Space group P-1 (No. 2), 18 atoms in the conventional cell
Cell: a = 5.445 Å, b = 6.774 Å, c = 6.782 Å, α = 76.51 °, β = 88.42 °, γ = 88.69 °
Ca ×2 at 0.0431 0.7528 0.0122
Ca ×2 at 0.4533 0.9798 0.2572
Ca ×2 at 0.7557 0.5980 0.3992
Mn ×2 at 0.5877 0.5809 0.8288
Mn ×2 at 0.9157 0.1679 0.4192
N ×2 at 0.5273 0.6970 0.0533
N ×2 at 0.9759 0.9379 0.2783
N ×2 at 0.9085 0.5775 0.7424
N ×2 at 0.5591 0.2695 0.4066
Volume 121.5 Å³ per formula unit, formation energy -0.720 eV/atom

---

InFe11O16
Space group Cmcm (No. 63), 112 atoms in the conventional cell
Cell: a = 11.938 Å, b = 16.897 Å, c = 5.967 Å
In ×4 at 0.0000 0.6884 0.7500
Fe ×4 at 0.5000 0.0000 0.5000
Fe ×8 at 0.7502 0.9386 0.2500
Fe ×8 at 0.6297 0.8739 0.7500
Fe ×8 at 0.2500 0.2500 0.5000
Fe ×4 at 0.0000 0.1866 0.7500
Fe ×8 at 0.1249 0.1217 0.2500
Fe ×4 at 0.0000 0.0000 0.0000
O ×8 at 0.0000 0.6176 0.4738
O ×8 at 0.6174 0.0019 0.2500
O ×16 at 0.7483 0.8746 0.5113
O ×8 at 0.8620 0.7583 0.7500
O ×8 at 0.1265 0.2546 0.7500
O ×8 at 0.0000 0.1227 0.4867
O ×8 at 0.8806 0.0026 0.2500
Volume 300.9 Å³ per formula unit, formation energy -1.668 eV/atom

---

ZrHg3
Space group Pm-3m (No. 221), 4 atoms in the conventional cell
Cell: a = 4.349 Å
Zr ×1 at 0.0000 0.0000 0.0000
Hg ×3 at 0.5000 0.5000 0.0000
Volume 82.3 Å³ per formula unit, formation energy -0.261 eV/atom
Same arrangement of atoms: PmTl3, YAl3, TiRu3, EuNi3

---

MgCu2Fe2S4
Space group P-42m (No. 111), 9 atoms in the conventional cell
Cell: a = 5.565 Å, c = 5.339 Å
Mg ×1 at 0.5000 0.5000 0.0000
Fe ×2 at 0.0000 0.5000 0.0000
Cu ×1 at 0.5000 0.5000 0.5000
Cu ×1 at 0.0000 0.0000 0.5000
S ×4 at 0.2466 0.2466 0.7464
Volume 165.4 Å³ per formula unit, formation energy -0.561 eV/atom

---

Ca2Ir12P7
Space group P-3 (No. 147), 21 atoms in the conventional cell
Cell: a = 9.503 Å, c = 3.885 Å
Ca ×2 at 0.3333 0.6667 0.2484
P ×1 at 0.0000 0.0000 0.0000
P ×6 at 0.2857 0.8748 0.7449
Ir ×6 at 0.2611 0.1055 0.7457
Ir ×6 at 0.0652 0.6164 0.7509
Volume 303.8 Å³ per formula unit, formation energy -0.563 eV/atom
Same arrangement of atoms: Ho2Rh12P7, Er2Rh12P7

---

NaSrSmMnO6
Space group P1 (No. 1), 10 atoms in the conventional cell
Cell: a = 5.587 Å, b = 5.594 Å, c = 5.660 Å, α = 119.31 °, β = 119.39 °, γ = 90.03 °
Na ×1 at 0.7551 0.2424 0.4997
Sr ×1 at 0.2484 0.7548 0.5004
Sm ×1 at 0.5005 0.5003 0.9999
Mn ×1 at 0.9996 0.0007 0.9999
O ×1 at 0.7774 0.7822 0.5367
O ×1 at 0.2198 0.2209 0.4635
O ×1 at 0.7166 0.1727 0.0055
O ×1 at 0.2881 0.8333 0.0079
O ×1 at 0.1767 0.2902 0.0114
O ×1 at 0.8179 0.7024 0.9752
Volume 127.5 Å³ per formula unit, formation energy -2.242 eV/atom